Crystal structures (computed, ±1.2 kcal/mol per atom)

LaNiP
Space group P6_3/mmc (No. 194), 12 atoms in the conventional cell
Cell: a = 4.023 Å, c = 16.292 Å
La ×2 at 0.0000 0.0000 0.0000
La ×2 at 0.0000 0.0000 0.7500
Ni ×4 at 0.6667 0.3333 0.8750
P ×4 at 0.6667 0.3333 0.3752
Volume 57.1 Å³ per formula unit, formation energy -86 kcal/mol

FeOF
Space group Pm (No. 6), 18 atoms in the conventional cell
Cell: a = 4.656 Å, b = 3.022 Å, c = 13.905 Å, β = 90.57 °
Fe ×1 at 0.9841 0.5000 0.9936
Fe ×1 at 0.5618 0.0000 0.8259
Fe ×1 at 0.9909 0.5000 0.6566
Fe ×1 at 0.4966 0.0000 0.5161
Fe ×1 at 0.9942 0.5000 0.3234
Fe ×1 at 0.4905 0.0000 0.1851
O ×1 at 0.7049 0.5000 0.9025
O ×1 at 0.8166 0.0000 0.7299
O ×1 at 0.2025 0.0000 0.6041
O ×1 at 0.7005 0.5000 0.5585
O ×1 at 0.1784 0.0000 0.2670
O ×1 at 0.6862 0.5000 0.2307
F ×1 at 0.2046 0.0000 0.9389
F ×1 at 0.3083 0.5000 0.7766
F ×1 at 0.2866 0.5000 0.4319
F ×1 at 0.7857 0.0000 0.3956
F ×1 at 0.2986 0.5000 0.0960
F ×1 at 0.8091 0.0000 0.0675
Volume 32.6 Å³ per formula unit, formation energy -143 kcal/mol

MgEr2Se4
Space group P-1 (No. 2), 28 atoms in the conventional cell
Cell: a = 7.554 Å, b = 9.028 Å, c = 12.076 Å, α = 99.87 °, β = 96.45 °, γ = 91.86 °
Er ×2 at 0.8589 0.2922 0.6526
Er ×2 at 0.7484 0.1258 0.9969
Er ×2 at 0.6307 0.4487 0.3362
Er ×2 at 0.6393 0.9768 0.3547
Mg ×2 at 0.8645 0.7939 0.6927
Mg ×2 at 0.7563 0.5973 0.9909
Se ×2 at 0.8931 0.3503 0.8802
Se ×2 at 0.8862 0.8375 0.9015
Se ×2 at 0.8463 0.2357 0.4013
Se ×2 at 0.7925 0.7174 0.3575
Se ×2 at 0.7075 0.0044 0.6038
Se ×2 at 0.7006 0.5427 0.5989
Se ×2 at 0.5903 0.9421 0.1307
Se ×2 at 0.5950 0.3961 0.1075
Volume 201.3 Å³ per formula unit, formation energy -288 kcal/mol

NiP3O9
Space group P-1 (No. 2), 52 atoms in the conventional cell
Cell: a = 9.189 Å, b = 9.266 Å, c = 9.362 Å, α = 110.42 °, β = 106.92 °, γ = 106.52 °
Ni ×2 at 0.2477 0.7371 0.7716
Ni ×2 at 0.0839 0.1961 0.3081
P ×2 at 0.6954 0.4248 0.5422
P ×2 at 0.9101 0.8148 0.2046
P ×2 at 0.4254 0.3102 0.6496
P ×2 at 0.9832 0.3489 0.6067
P ×2 at 0.5131 0.1061 0.8385
P ×2 at 0.1589 0.9118 0.0836
O ×2 at 0.6355 0.0600 0.2648
O ×2 at 0.2629 0.3130 0.8875
O ×2 at 0.7543 0.7803 0.4701
O ×2 at 0.4981 0.2259 0.7486
O ×2 at 0.0190 0.8105 0.3699
O ×2 at 0.1124 0.5115 0.7531
O ×2 at 0.4744 0.6795 0.4604
O ×2 at 0.6624 0.3971 0.3683
O ×2 at 0.1657 0.0866 0.1622
O ×2 at 0.2281 0.3942 0.3217
O ×2 at 0.0674 0.0019 0.7292
O ×2 at 0.4368 0.7962 0.9801
O ×2 at 0.1261 0.8409 0.9014
O ×2 at 0.0246 0.6867 0.5684
O ×2 at 0.8017 0.3295 0.5946
O ×2 at 0.0188 0.7834 0.1001
O ×2 at 0.5133 0.5039 0.2086
O ×2 at 0.6730 0.0862 0.8085
Volume 161.3 Å³ per formula unit, formation energy -610 kcal/mol